Crystal structure (calculated, from a machine-learned potential, ±0.7 kcal/mol per atom)

### BaNi4O7
Space group P6_3mc (No. 186), 24 atoms in the conventional cell
Cell: a = 6.139 Å, c = 10.072 Å
Ba ×2 at 0.3333 0.6667 0.0089
Ni ×6 at 0.1727 0.3454 0.6898
Ni ×2 at 0.0000 0.0000 0.9436
O ×6 at 0.1568 0.3136 0.5111
O ×2 at 0.0000 0.0000 0.2556
O ×6 at 0.4955 0.9910 0.7477
Volume 164.3 Å³ per formula unit, formation energy -291 kcal/mol